# Lowest-energy products of mixtures of solids, 0 K (computed)

2 P2O5 + ThO2 → ThP4O12
Formation energies (kJ/mol): P2O5 -1522; ThO2 -1234; ThP4O12 -4633.
ΔE = 1×(-4633) − 2×(-1522) − 1×(-1234) = -355 ± 30 kJ/mol

Pm2O3 + Ta: no products of lower energy found

2 Rb2O + 4 ZnO → Rb2Zn3O4 + Rb2ZnO2
Formation energies (kJ/mol): Rb2O -324.0; ZnO -352.3; Rb2Zn3O4 -1473.5; Rb2ZnO2 -733.8.
ΔE = 1×(-1473.5) + 1×(-733.8) − 2×(-324.0) − 4×(-352.3) ≈ -150 ± 20 kJ/mol

3 AlI3 + 3 Tl → Al + TlI + 2 TlAlI4
Formation energies (kJ/mol): AlI3 -303; Tl 0; Al 0; TlI -123; TlAlI4 -459.
ΔE = 1×(0) + 1×(-123) + 2×(-459) − 3×(-303) − 3×(0) = -132 ± 30 kJ/mol

BaI2 + PI3: no products of lower energy found

3 ReSe2 + 2 K2Se → 2 KSe + K2Re3Se6
Formation energies (kJ/mol): ReSe2 -129.6; K2Se -370.7; KSe -215.9; K2Re3Se6 -802.4.
ΔE = 2×(-215.9) + 1×(-802.4) − 3×(-129.6) − 2×(-370.7) ≈ -104 ± 40 kJ/mol

NaBr + CaBr2: no products of lower energy found
WCl6 + MnCl2: no products of lower energy found

Pr2O3 + Cr: no products of lower energy found

4 Ga2O3 + 6 Ce ⟶ 7 Ga + Ce5O9 + CeGaO3
Formation energies (kcal/mol): Ga2O3 -262.6; Ce 0.0; Ga 0.0; Ce5O9 -1226.5; CeGaO3 -356.0.
ΔE = 7×(0.0) + 1×(-1226.5) + 1×(-356.0) − 4×(-262.6) − 6×(0.0) ≈ -532 ± 12 kcal/mol

BiBr3 + W: no products of lower energy found

YN + Tb: no products of lower energy found

Na2Se + Rb: no products of lower energy found

MgCl2 + Ga: no products of lower energy found

Tl2Te + TiTe2: no products of lower energy found

CoCl2 + TaCl5: no products of lower energy found

HfI4 + 2 Ba ⟶ Hf + 2 BaI2
Formation energies (kcal/mol): HfI4 -119; Ba 0; Hf 0; BaI2 -146.
ΔE = 1×(0) + 2×(-146) − 1×(-119) − 2×(0) = -173 ± 3 kcal/mol

2 KF + SnF4 ⟶ K2SnF6
Formation energies (kcal/mol): KF -135.8; SnF4 -297.7; K2SnF6 -617.1.
ΔE = 1×(-617.1) − 2×(-135.8) − 1×(-297.7) ≈ -48 ± 1.5 kcal/mol

HoCl3 + Ta: no products of lower energy found
US3 + SnS2: no products of lower energy found
MgSe + Cr: no products of lower energy found